Polymorphs of RbMg6Cd (computed, machine-learned potential, ±1.2 kcal/mol)

a) Pm, 234.4 Å³ per formula unit, relative energy 1.6 kcal/mol; a = 5.537 Å, b = 5.000 Å, c = 8.669 Å, β = 102.3 °
   Rb: 1 Cd at 3.38 Å, 13 Mg at 3.63–4.51 Å, 2 Rb at 5.00 Å
   Mg: 0 to 2 Cd at 2.78–3.07 Å, 6 to 9 Mg at 3.01–3.47 Å, 0 to 4 Rb at 3.63–4.51 Å
   Cd: 7 Mg at 2.78–3.07 Å, 1 Rb at 3.38 Å

b) Pm, 225.4 Å³ per formula unit, relative energy 0.0 kcal/mol; a = 5.806 Å, b = 4.974 Å, c = 15.624 Å, β = 92.4 °
   Rb: 12 Mg at 3.60–4.05 Å, 2 Cd at 3.71 Å, 2 Rb at 4.97 Å
   Mg: 0 to 2 Cd at 2.85–3.17 Å, 5 to 9 Mg at 3.05–3.45 Å, 0 to 4 Rb at 3.60–4.05 Å
   Cd: 8 Mg at 2.85–3.17 Å, 2 Rb at 3.71 Å

Polymorphs of RbMg6Cr (±7 meV/atom)

1) Pm, 223.4 Å³ per formula unit, energy above the lowest 51 meV/atom
   Rb: 14 Mg at 3.58–4.49 Å, 2 Cr at 3.78 Å, 2 Rb at 4.99 Å
   Mg: 2 Cr at 3.03 Å, 8 Mg at 3.06–3.48 Å, 2 Rb at 3.72–4.05 Å
   Mg: 2 Cr at 2.92 Å, 7 Mg at 3.06–3.48 Å, 2 Rb at 3.58–3.66 Å
   Mg: 9 Mg at 3.11–3.46 Å, 2 Rb at 3.74–3.85 Å
   Mg: 1 Cr at 2.76 Å, 7 Mg at 3.07–3.42 Å, 2 Rb at 3.74 Å
   Mg: 2 Cr at 3.03–3.08 Å, 8 Mg at 3.06–3.42 Å, 2 Rb at 4.49 Å
   Mg: 1 Cr at 2.90 Å, 5 Mg at 3.07–3.46 Å, 4 Rb at 3.81 Å
   Cr: 8 Mg at 2.76–3.08 Å, 2 Rb at 3.78 Å
2) Cmmm, 208.3 Å³ per formula unit, energy above the lowest 0 meV/atom
   Rb: 2 Rb at 3.27 Å, 12 Mg at 3.69–4.00 Å
   Mg: 10 Mg at 3.27–3.30 Å, 2 Rb at 3.99 Å
   Mg: 10 Mg at 3.27–3.30 Å, 2 Rb at 3.97 Å
   Mg: 2 Cr at 2.83 Å, 8 Mg at 3.26–3.30 Å, 2 Rb at 3.72 Å
   Mg: 2 Cr at 2.84 Å, 8 Mg at 3.27–3.30 Å, 2 Rb at 3.69 Å
   Mg: 10 Mg at 3.27–3.30 Å, 2 Rb at 4.00 Å
   Cr: 8 Mg at 2.82–2.85 Å, 2 Cr at 3.27 Å

Polymorphs of RbMg6CrO8 (±10 kJ/mol)

a) Pmmm, 171.8 Å³ per formula unit, energy above the lowest 429.3 kJ/mol; a = 4.408 Å, b = 4.514 Å, c = 8.633 Å
   Rb: 6 O at 2.20–2.44 Å
   Mg: 6 O at 2.13–2.28 Å
   Cr: 6 O at 1.87–2.26 Å
   O: 0 to 2 Cr at 1.87–2.26 Å, 4 to 6 Mg at 2.13–2.28 Å, 0 to 2 Rb at 2.20–2.44 Å

b) Pm, 198.2 Å³ per formula unit, energy above the lowest 0.0 kJ/mol; a = 6.574 Å, b = 4.064 Å, c = 7.418 Å, β = 90.1 °
   Rb: 5 O at 2.61–2.73 Å
   Mg: 5 O at 1.95–2.14 Å
   Cr: 5 O at 1.84–2.06 Å
   O: 2 to 5 Mg at 1.95–2.14 Å, 0 to 2 Rb at 2.61–2.73 Å, 0 to 2 Cr at 1.84–2.06 Å